Relaxed crystal structure (computed, ±0.03 eV per atom)

### TeS7Cl2
Space group Pna2_1 (No. 33), 40 atoms in the conventional cell
Cell: a = 10.092 Å, b = 15.816 Å, c = 6.596 Å
Te ×4 at 0.8559 0.5617 0.7552
S ×4 at 0.9820 0.2032 0.8130
S ×4 at 0.2967 0.4420 0.5455
S ×4 at 0.6725 0.2586 0.7358
S ×4 at 0.3240 0.5644 0.6208
S ×4 at 0.2109 0.5899 0.8740
S ×4 at 0.8129 0.9774 0.0914
S ×4 at 0.9708 0.7701 0.0125
Cl ×4 at 0.2674 0.3016 0.2053
Cl ×4 at 0.4667 0.0739 0.8451
Volume 263.2 Å³ per formula unit, formation energy -0.15 eV per formula unit